# Lowest-energy products of mixtures of solids, 0 K (calculated)

Ag2Se + NiSe: no products of lower energy found
Ce2S3 + PdS: no products of lower energy found